Crystal structures (computed, machine-learned potential, ±6 kJ/mol per atom)

Ba3SbP
Space group Cm (No. 8), 10 atoms in the conventional cell
Cell: a = 16.746 Å, b = 4.853 Å, c = 6.479 Å, β = 112.00 °
Ba ×2 at 0.9144 0.5000 0.5156
Ba ×2 at 0.0019 0.0000 0.1010
Ba ×2 at 0.6889 0.0000 0.7869
Sb ×2 at 0.8474 0.5000 0.9509
P ×2 at 0.0480 0.0000 0.6457
Volume 244.1 Å³ per formula unit, formation energy -510 kJ/mol

PaFe3
Space group P6_3/mmc (No. 194), 8 atoms in the conventional cell
Cell: a = 5.383 Å, c = 4.720 Å
Pa ×2 at 0.3333 0.6667 0.7500
Fe ×6 at 0.1555 0.3110 0.2500
Volume 59.2 Å³ per formula unit, formation energy 24 kJ/mol

Sc2RuCd
Space group Fm-3m (No. 225), 16 atoms in the conventional cell
Cell: a = 6.661 Å
Sc ×8 at 0.7500 0.7500 0.7500
Cd ×4 at 0.0000 0.0000 0.5000
Ru ×4 at 0.0000 0.0000 0.0000
Volume 73.9 Å³ per formula unit, formation energy -147 kJ/mol

Ti3O2
Space group R-3c (No. 167), 30 atoms in the conventional cell
Cell: a = 5.128 Å, c = 14.624 Å
Ti ×18 at 0.6696 0.0000 0.2500
O ×12 at 0.6667 0.3333 0.1710
Volume 55.5 Å³ per formula unit, formation energy -1075 kJ/mol

Er2Ni21B6
Space group Fm-3m (No. 225), 116 atoms in the conventional cell
Cell: a = 10.608 Å
Er ×8 at 0.2500 0.2500 0.7500
Ni ×4 at 0.0000 0.0000 0.0000
Ni ×32 at 0.8876 0.8876 0.6124
Ni ×48 at 0.1685 0.6685 0.5000
B ×24 at 0.0000 0.0000 0.7299
Volume 298.4 Å³ per formula unit, formation energy -932 kJ/mol

EuAsO4
Space group I4_1/amd (No. 141), 24 atoms in the conventional cell, origin choice 2
Cell: a = 7.147 Å, c = 6.354 Å
Eu ×4 at 0.5000 0.7500 0.3750
As ×4 at 0.0000 0.7500 0.6250
O ×16 at 0.0000 0.0701 0.2045
Volume 81.1 Å³ per formula unit, formation energy -1475 kJ/mol

LiNSO4
Space group Pnma (No. 62), 28 atoms in the conventional cell
Cell: a = 7.944 Å, b = 5.646 Å, c = 9.697 Å
Li ×4 at 0.2823 0.7500 0.5843
S ×4 at 0.2220 0.7500 0.9373
N ×4 at 0.9962 0.2500 0.7508
O ×8 at 0.2179 0.0367 0.5007
O ×4 at 0.2465 0.2500 0.2854
O ×4 at 0.0344 0.7500 0.9201
Volume 108.7 Å³ per formula unit, formation energy -381 kJ/mol

RuSeS
Space group P2_13 (No. 198), 12 atoms in the conventional cell
Cell: a = 5.750 Å
Ru ×4 at 0.5074 0.4926 0.9926
Se ×4 at 0.8826 0.1174 0.6174
S ×4 at 0.1146 0.8854 0.3854
Volume 47.5 Å³ per formula unit, formation energy -177 kJ/mol